Crystal structure (calculated, from a machine-learned potential, ±0.05 eV per atom)

NiFe2N2
Space group R-3m (No. 166), 15 atoms in the conventional cell
Cell: a = 3.322 Å, c = 17.391 Å
Fe ×6 at 0.6667 0.3333 0.0539
Ni ×3 at 0.3333 0.6667 0.1667
N ×6 at 0.3333 0.6667 0.2714
Volume 55.4 Å³ per formula unit, formation energy 0.51 eV per formula unit

* * *

Crystal structures (±1.2 kcal/mol per atom)

### Li4Mn3TeO12
Space group P2 (No. 3), 20 atoms in the conventional cell
Cell: a = 4.789 Å, b = 8.094 Å, c = 4.902 Å, β = 91.50 °
Li ×1 at 0.5000 0.2960 0.0000; neighbours 6 O at 1.93–2.21 Å
Li ×1 at 0.0000 0.1986 0.0000; neighbours 6 O at 1.91–2.18 Å
Li ×1 at 0.5000 0.6683 0.5000; neighbours 6 O at 1.93–2.45 Å
Li ×1 at 0.0000 0.8012 0.5000; neighbours 6 O at 1.87–2.20 Å
Mn ×1 at 0.0000 0.5746 0.0000; neighbours 6 O at 1.85–1.97 Å
Mn ×1 at 0.5000 0.0931 0.5000; neighbours 6 O at 1.86–1.91 Å
Mn ×1 at 0.0000 0.3851 0.5000; neighbours 6 O at 1.76–1.92 Å
Te ×1 at 0.5000 0.8976 0.0000; neighbours 6 O at 1.90–1.95 Å
O ×2 at 0.7395 0.7392 0.8436; neighbours 1 Te at 1.90 Å, 1 Mn at 1.97 Å, 2 Li at 2.09–2.18 Å
O ×2 at 0.7986 0.4089 0.8219; neighbours 2 Mn at 1.86–1.88 Å, 2 Li at 1.93–2.13 Å
O ×2 at 0.7048 0.0760 0.8277; neighbours 1 Mn at 1.86 Å, 2 Li at 1.91–2.21 Å, 1 Te at 1.95 Å
O ×2 at 0.1785 0.5722 0.6699; neighbours 2 Mn at 1.85–1.92 Å, 2 Li at 1.93–2.20 Å
O ×2 at 0.2887 0.9232 0.6683; neighbours 2 Li at 1.87–2.45 Å, 1 Te at 1.90 Å, 1 Mn at 1.91 Å
O ×2 at 0.2538 0.2527 0.6485; neighbours 2 Mn at 1.76–1.91 Å, 2 Li at 2.09–2.18 Å
Volume 189.9 Å³ per formula unit, formation energy −797 kcal/mol

---

### Tb6Ti4Al43
Space group P6_3/mcm (No. 193), 106 atoms in the conventional cell
Cell: a = 11.012 Å, c = 17.762 Å
Tb ×12 at 0.0000 0.4708 0.0961; neighbours 15 Al at 3.06–3.49 Å, 1 Tb at 3.47 Å, 1 Ti at 3.50 Å
Ti ×2 at 0.0000 0.0000 0.0000; neighbours 12 Al at 2.69–2.84 Å
Ti ×6 at 0.0000 0.2724 0.2500; neighbours 10 Al at 2.60–2.71 Å, 2 Tb at 3.50 Å
Al ×12 at 0.5956 0.4470 0.2500; neighbours 1 Ti at 2.68 Å, 7 Al at 2.75–2.83 Å, 2 Tb at 3.08 Å
Al ×12 at 0.0000 0.8443 0.6165; neighbours 2 Ti at 2.69 Å, 9 Al at 2.73–2.97 Å, 1 Tb at 3.49 Å
Al ×12 at 0.4948 0.2474 0.0000; neighbours 6 Al at 2.74–2.84 Å, 4 Tb at 3.11–3.39 Å
Al ×6 at 0.0000 0.8539 0.2500; neighbours 2 Ti at 2.60 Å, 10 Al at 2.79–2.90 Å
Al ×8 at 0.6667 0.3333 0.1259; neighbours 9 Al at 2.73–2.83 Å, 3 Tb at 3.24 Å
Al ×12 at 0.0000 0.7463 0.0292; neighbours 9 Al at 2.74–2.98 Å, 1 Ti at 2.84 Å, 2 Tb at 3.26 Å
Al ×24 at 0.3931 0.2347 0.1638; neighbours 1 Ti at 2.71 Å, 7 Al at 2.73–3.02 Å, 2 Tb at 3.06–3.33 Å
Volume 932.6 Å³ per formula unit, formation energy −442 kcal/mol
Same arrangement of atoms: Lu6Mo4Al43, Tm6V4Al43, Er6Mo4Al43, Lu6Ti4Al43

---

### FeCoB2
Space group Pmc2_1 (No. 26), 8 atoms in the conventional cell
Cell: a = 2.984 Å, b = 3.960 Å, c = 5.340 Å
Fe ×2 at 0.5000 0.3753 0.3229; neighbours 7 B at 2.12–2.15 Å, 6 Co at 2.58–2.61 Å, 4 Fe at 2.85–2.98 Å
Co ×2 at 0.0000 0.1289 0.6778; neighbours 7 B at 2.10–2.15 Å, 6 Fe at 2.58–2.61 Å, 4 Co at 2.86–2.98 Å
B ×2 at 0.0000 0.6360 0.5335; neighbours 2 B at 1.80 Å, 3 Co at 2.10–2.15 Å, 4 Fe at 2.13 Å
B ×2 at 0.5000 0.8748 0.4658; neighbours 2 B at 1.80 Å, 3 Fe at 2.12–2.15 Å, 4 Co at 2.13–2.14 Å
Volume 31.6 Å³ per formula unit, formation energy −26 kcal/mol

---

### Li6V3P8O29
Space group P1 (No. 1), 92 atoms in the conventional cell
Cell: a = 9.548 Å, b = 9.556 Å, c = 13.804 Å, α = 89.58 °, β = 88.18 °, γ = 60.63 °
Li: neighbours 4 to 5 O at 1.83–2.48 Å
V: neighbours 6 O at 1.75–2.01 Å
P: neighbours 4 O at 1.47–1.61 Å
O: neighbours 1 to 2 P at 1.47–1.61 Å, 0 to 3 Li at 1.83–2.48 Å, 0 to 1 V at 1.75–2.01 Å
Volume 548.5 Å³ per formula unit, formation energy −2685 kcal/mol

---

### Fe2Zr4N
Space group Fd-3m (No. 227), 112 atoms in the conventional cell, origin choice 2
Cell: a = 12.144 Å
Zr ×16 at 0.0000 0.7500 0.2500; neighbours 6 Fe at 2.63 Å, 12 Zr at 3.15–4.29 Å
Zr ×48 at 0.3750 0.8750 0.1895; neighbours 2 N at 2.27 Å, 4 Fe at 2.87–3.15 Å, 2 Zr at 3.15 Å
Fe ×32 at 0.2915 0.9585 0.9585; neighbours 9 Zr at 2.63–3.15 Å, 3 Fe at 2.87 Å
N ×16 at 0.0000 0.2500 0.2500; neighbours 6 Zr at 2.27 Å
Volume 111.9 Å³ per formula unit, formation energy −108 kcal/mol
Same arrangement of atoms: Fe2Ta4N, Zr4Ir2N, Zr4Re2N

---

### Na5Zn2Sn10
Space group Pbcn (No. 60), 68 atoms in the conventional cell
Cell: a = 12.803 Å, b = 10.790 Å, c = 12.783 Å
Na ×8 at 0.1602 0.9477 0.8923; neighbours 2 Zn at 3.11–3.33 Å, 8 Sn at 3.14–3.69 Å, 2 Na at 3.43–3.71 Å
Na ×8 at 0.1350 0.5405 0.5969; neighbours 1 Zn at 3.11 Å, 9 Sn at 3.12–3.74 Å, 2 Na at 3.50–3.71 Å
Na ×4 at 0.0000 0.7565 0.7500; neighbours 2 Zn at 3.14 Å, 4 Na at 3.43–3.50 Å, 8 Sn at 3.46–3.63 Å
Zn ×8 at 0.1588 0.6395 0.9085; neighbours 4 Sn at 2.69–2.81 Å, 4 Na at 3.11–3.33 Å
Sn ×8 at 0.4938 0.7501 0.5204; neighbours 1 Zn at 2.70 Å, 3 Sn at 2.89 Å, 4 Na at 3.26–3.67 Å
Sn ×8 at 0.4189 0.5621 0.6625; neighbours 4 Sn at 2.88–3.05 Å, 5 Na at 3.34–3.74 Å
Sn ×8 at 0.2729 0.7355 0.7519; neighbours 1 Zn at 2.69 Å, 3 Sn at 2.88–2.90 Å, 4 Na at 3.25–3.69 Å
Sn ×8 at 0.1868 0.8471 0.5644; neighbours 1 Zn at 2.81 Å, 3 Sn at 2.89–2.96 Å, 4 Na at 3.12–3.51 Å
Sn ×8 at 0.4163 0.9203 0.8304; neighbours 1 Zn at 2.74 Å, 3 Sn at 2.89–2.97 Å, 4 Na at 3.22–3.50 Å
Volume 441.5 Å³ per formula unit, formation energy −71 kcal/mol